Isostructural NaRTiO4, R = La, Pr, Nd, Sm and Gd, P4/nmm (No. 129) (computed, from a machine-learned potential, ±0.7 kcal/mol per atom)

| compound | a (Å) | c (Å) | energy of formation (kcal/mol) |
| --- | --- | --- | --- |
| NaLaTiO4 | 3.753 | 13.001 | -526 |
| NaPrTiO4 | 3.729 | 12.876 | -525 |
| NaNdTiO4 | 3.721 | 12.841 | -526 |
| NaSmTiO4 | 3.707 | 12.773 | -524 |
| NaGdTiO4 | 3.696 | 12.725 | -525 |

* * *

Isostructural NaX2P3O12, X = Ti, Zr and Hf, R-3c (No. 167)

NaTi2P3O12: a 8.494 Å; c 21.609 Å; volume per formula unit 225.0 Å³; formation energy from the elements -1176 kcal/mol. NaZr2P3O12: a 8.811 Å; c 22.562 Å; volume per formula unit 252.8 Å³; formation energy from the elements -1264 kcal/mol. NaHf2P3O12: a 8.782 Å; c 22.489 Å; volume per formula unit 250.4 Å³; formation energy from the elements -1279 kcal/mol.

* * *

Isostructural NaJNbSi2SO12, J = Ti, Zr and Hf, Cc (No. 9)

compound,a (Å),b (Å),c (Å),β (°),volume per formula unit (Å³),J–O distance (Å),formation energy (kcal/mol)
NaTiNbSi2SO12,15.085,8.677,8.971,125.3,239.5,1.79,-1106
NaZrNbSi2SO12,15.350,8.816,9.069,124.7,252.4,1.93,-1138
NaHfNbSi2SO12,15.322,8.799,9.054,124.6,251.2,1.93,-1145

* * *

Isostructural NaGTaSi2SO12, G = Ti, Zr and Hf, Cc (No. 9) (±0.03 eV/atom)

| compound | a (Å) | b (Å) | c (Å) | β (°) | G–O distance (Å) | formation energy (eV/atom) |
| --- | --- | --- | --- | --- | --- | --- |
| NaTiTaSi2SO12 | 15.070 | 8.681 | 9.006 | 125.5 | 1.79 | -2.718 |
| NaZrTaSi2SO12 | 15.326 | 8.823 | 9.100 | 124.8 | 1.93 | -2.792 |
| NaHfTaSi2SO12 | 15.299 | 8.805 | 9.085 | 124.8 | 1.93 | -2.809 |